## Crystal structure (computed, machine-learned potential, ±5 kJ/mol per atom)

Tb4AgGa12
Space group Im-3m (No. 229), 34 atoms in the conventional cell
Cell: a = 8.593 Å
Tb ×8 at 0.7500 0.7500 0.7500; neighbours 12 Ga at 3.04–3.07 Å, 2 Ag at 3.72 Å, 6 Tb at 4.30 Å
Ga ×12 at 0.7500 0.5000 0.0000; neighbours 8 Ga at 2.73–3.04 Å, 4 Tb at 3.04 Å
Ga ×12 at 0.3032 0.0000 0.0000; neighbours 1 Ag at 2.61 Å, 4 Ga at 2.73 Å, 4 Tb at 3.07 Å
Ag ×2 at 0.5000 0.5000 0.5000; neighbours 6 Ga at 2.61 Å, 8 Tb at 3.72 Å
Volume 317.2 Å³ per formula unit, formation energy -990 kJ/mol

## Crystal structures

### BaZn2HAs3O11
Space group P2_1/c (No. 14), 72 atoms in the conventional cell
Cell: a = 11.752 Å, b = 8.141 Å, c = 9.839 Å, β = 94.61 °
Ba ×4 at 0.2898 0.9612 0.5076; neighbours 9 O at 2.63–3.31 Å
Zn ×4 at 0.2054 0.1853 0.8077; neighbours 5 O at 1.93–2.23 Å
Zn ×4 at 0.0489 0.6824 0.5043; neighbours 5 O at 1.99–2.13 Å
As ×4 at 0.4969 0.1399 0.7984; neighbours 4 O at 1.64–1.74 Å
As ×4 at 0.2767 0.4677 0.6050; neighbours 4 O at 1.66–1.76 Å
As ×4 at 0.0080 0.4864 0.7986; neighbours 4 O at 1.67–1.69 Å
H ×4 at 0.4925 0.7647 0.4889; neighbours 1 O at 1.00 Å
O ×4 at 0.4983 0.3015 0.9142; neighbours 1 H at 1.00 Å, 1 As at 1.74 Å, 2 Ba at 2.86–3.31 Å
O ×4 at 0.4260 0.4909 0.6058; neighbours 2 As at 1.74–1.76 Å
O ×4 at 0.4303 0.6925 0.8301; neighbours 1 As at 1.64 Å, 1 Ba at 2.79 Å
O ×4 at 0.3654 0.0763 0.7601; neighbours 1 As at 1.65 Å, 1 Zn at 2.16 Å, 1 Ba at 2.74 Å
O ×4 at 0.2551 0.4102 0.7628; neighbours 1 As at 1.66 Å, 1 Zn at 1.98 Å, 1 Ba at 2.63 Å
O ×4 at 0.2524 0.1922 0.0025; neighbours 1 As at 1.66 Å, 1 Zn at 1.95 Å, 1 Ba at 2.86 Å
O ×4 at 0.2217 0.6463 0.5503; neighbours 1 As at 1.66 Å, 1 Zn at 2.07 Å, 1 Ba at 2.73 Å
O ×4 at 0.1319 0.0226 0.6876; neighbours 1 As at 1.69 Å, 1 Zn at 1.93 Å, 1 Ba at 2.71 Å
O ×4 at 0.0881 0.6314 0.8804; neighbours 1 As at 1.67 Å, 1 Zn at 2.02 Å, 1 Ba at 2.70 Å
O ×4 at 0.0448 0.3020 0.8672; neighbours 1 As at 1.69 Å, 2 Zn at 1.99–2.23 Å
O ×4 at 0.0282 0.4743 0.6304; neighbours 1 As at 1.69 Å, 2 Zn at 2.00–2.13 Å
Volume 234.6 Å³ per formula unit, formation energy -3228 kJ/mol

---

### RbK2AlI6
Space group Fm-3m (No. 225), 40 atoms in the conventional cell
Cell: a = 12.112 Å
K ×8 at 0.2500 0.2500 0.7500; neighbours 12 I at 4.29 Å
Rb ×4 at 0.0000 0.0000 0.5000; neighbours 6 I at 3.33 Å
Al ×4 at 0.0000 0.0000 0.0000; neighbours 6 I at 2.72 Å
I ×24 at 0.7248 0.0000 0.5000; neighbours 1 Al at 2.72 Å, 1 Rb at 3.33 Å, 4 K at 4.29 Å
Volume 444.2 Å³ per formula unit, formation energy -1156 kJ/mol
Same arrangement of atoms: Cs2TlGaF6, Ba2YbMoO6, RbK2ScCl6, K2CuCeCl6

---

### NaAcTe2
Space group Fm-3m (No. 225), 16 atoms in the conventional cell
Cell: a = 7.938 Å
Na ×4 at 0.0000 0.5000 0.5000; neighbours 8 Te at 3.44 Å, 6 Ac at 3.97 Å
Ac ×4 at 0.5000 0.5000 0.5000; neighbours 8 Te at 3.44 Å, 6 Na at 3.97 Å
Te ×8 at 0.7500 0.2500 0.7500; neighbours 4 Na at 3.44 Å, 4 Ac at 3.44 Å
Volume 125.1 Å³ per formula unit, formation energy -571 kJ/mol
Same arrangement of atoms: Mg2CeEr, SrCaIn2, Li2HgIn, Be2RhCu

---

### MgMn4O4F8
Space group P1 (No. 1), 17 atoms in the conventional cell
Cell: a = 4.246 Å, b = 7.245 Å, c = 8.389 Å, α = 115.45 °, β = 99.18 °, γ = 93.63 °
Mg ×1 at 0.5247 0.5241 0.4985; neighbours 6 F at 1.94–2.05 Å
Mn ×1 at 0.2027 0.3763 0.7648; neighbours 3 F at 2.00–2.06 Å, 2 O at 2.16–2.22 Å
Mn ×1 at 0.4549 0.9355 0.8081; neighbours 2 O at 1.82–1.91 Å, 3 F at 1.90–2.15 Å
Mn ×1 at 0.7664 0.1370 0.3080; neighbours 5 F at 2.03–2.38 Å, 1 O at 2.13 Å
Mn ×1 at 0.9190 0.6011 0.1906; neighbours 3 F at 1.85–2.03 Å, 2 O at 1.86–1.90 Å
O ×1 at 0.4943 0.9472 0.0428; neighbours 1 O at 1.44 Å, 2 Mn at 1.91–2.13 Å
O ×1 at 0.6703 0.5144 0.9607; neighbours 1 O at 1.46 Å, 2 Mn at 1.86–2.22 Å
O ×1 at 0.9196 0.3837 0.9596; neighbours 1 O at 1.46 Å, 2 Mn at 1.90–2.16 Å
O ×1 at 0.2578 0.0606 0.9974; neighbours 1 O at 1.44 Å, 1 Mn at 1.82 Å
F ×1 at 0.3228 0.0918 0.6838; neighbours 2 Mn at 1.90–2.00 Å
F ×1 at 0.2927 0.6094 0.6947; neighbours 1 Mg at 1.94 Å, 2 Mn at 2.05–2.15 Å
F ×1 at 0.7822 0.3433 0.5867; neighbours 1 Mg at 2.05 Å, 2 Mn at 2.06–2.15 Å
F ×1 at 0.7620 0.8042 0.6665; neighbours 1 Mn at 1.92 Å, 1 Mg at 1.99 Å
F ×1 at 0.2614 0.2398 0.3708; neighbours 1 Mg at 2.02 Å, 2 Mn at 2.09–2.38 Å
F ×1 at 0.2996 0.6455 0.3539; neighbours 1 Mn at 1.85 Å, 1 Mg at 1.95 Å
F ×1 at 0.7472 0.4211 0.2976; neighbours 1 Mg at 1.95 Å, 2 Mn at 2.03–2.10 Å
F ×1 at 0.8224 0.8650 0.3154; neighbours 2 Mn at 1.85–2.03 Å
Volume 227.5 Å³ per formula unit, formation energy -3829 kJ/mol

---

### ZnGd2Te2S2O14
Space group P-1 (No. 2), 21 atoms in the conventional cell
Cell: a = 5.249 Å, b = 7.832 Å, c = 8.085 Å, α = 63.81 °, β = 73.21 °, γ = 85.21 °
Gd ×2 at 0.9227 0.7488 0.9847; neighbours 8 O at 2.29–2.53 Å
Zn ×1 at 0.0000 0.0000 0.5000; neighbours 6 O at 2.02–2.12 Å
Te ×2 at 0.4868 0.7294 0.6586; neighbours 3 O at 1.87–1.89 Å
S ×2 at 0.2412 0.7517 0.2546; neighbours 4 O at 1.46–1.50 Å
O ×2 at 0.1185 0.5888 0.2563; neighbours 1 S at 1.47 Å, 1 Gd at 2.47 Å
O ×2 at 0.1275 0.7684 0.4341; neighbours 1 S at 1.46 Å, 1 Zn at 2.11 Å
O ×2 at 0.5297 0.7343 0.2224; neighbours 1 S at 1.47 Å, 1 Gd at 2.35 Å
O ×2 at 0.1801 0.9212 0.0910; neighbours 1 S at 1.50 Å, 2 Gd at 2.43–2.53 Å
O ×2 at 0.2549 0.5607 0.8913; neighbours 1 Te at 1.88 Å, 2 Gd at 2.33–2.36 Å
O ×2 at 0.7216 0.8067 0.7502; neighbours 1 Te at 1.87 Å, 1 Zn at 2.12 Å, 1 Gd at 2.29 Å
O ×2 at 0.2530 0.9250 0.6649; neighbours 1 Te at 1.89 Å, 1 Zn at 2.02 Å, 1 Gd at 2.50 Å
Volume 285.2 Å³ per formula unit, formation energy -4388 kJ/mol

---

### Sr2HN
Space group R-3m (No. 166), 12 atoms in the conventional cell
Cell: a = 3.799 Å, c = 18.740 Å
Sr ×6 at 0.0000 0.0000 0.7611; neighbours 3 N at 2.58 Å, 3 H at 2.82 Å
H ×3 at 0.0000 0.0000 0.0000; neighbours 6 Sr at 2.82 Å
N ×3 at 0.6667 0.3333 0.8333; neighbours 6 Sr at 2.58 Å
Volume 78.1 Å³ per formula unit, formation energy -274 kJ/mol
Same arrangement of atoms: Ca2AsI, PrUS2, CdSnTe2, MgZnO2